# TbSn3 polymorphs (calculated, ±7 meV/atom)

1) Amm2, 104.0 Å³ per formula unit, energy above the lowest 75 meV/atom; a = 4.386 Å, b = 4.373 Å, c = 21.683 Å
   Tb (0.500, 0.000, 0.518): 12 Sn at 3.10–3.42 Å, 4 Tb at 4.37 Å
   Tb (0.000, 0.000, 0.789): 9 Sn at 3.14–3.28 Å, 4 Tb at 4.37 Å
   Sn (0.500, 0.000, 0.902): 6 Sn at 3.10–3.45 Å, 4 Tb at 3.27–3.35 Å
   Sn (0.500, 0.500, 0.767): 1 Sn at 2.91 Å, 4 Tb at 3.14 Å
   Sn (0.500, 0.500, 0.632): 7 Sn at 2.91–3.21 Å, 2 Tb at 3.30 Å
   Sn (0.000, 0.500, 0.524): 4 Tb at 3.10 Å, 8 Sn at 3.21–3.45 Å
   Sn (0.000, 0.000, 0.639): 6 Sn at 3.10–3.32 Å, 3 Tb at 3.25–3.42 Å
   Sn (0.000, 0.500, 0.902): 6 Sn at 3.10–3.43 Å, 4 Tb at 3.28–3.34 Å

2) Pm-3m, 99.7 Å³ per formula unit, energy above the lowest 0 meV/atom; a = 4.637 Å
   Tb (0.000, 0.000, 0.000): 12 Sn at 3.28 Å, 6 Tb at 4.64 Å
   Sn (0.000, 0.500, 0.500): 8 Sn at 3.28 Å, 4 Tb at 3.28 Å

* * *

# TbTe polymorphs (±1.3 kJ/mol)

1) Fm-3m, 56.9 Å³ per formula unit, energy above the lowest 0.0 kJ/mol; a = 6.105 Å
   Tb (0.500, 0.500, 0.000): 6 Te at 3.05 Å, 12 Tb at 4.32 Å
   Te (0.000, 0.500, 0.000): 6 Tb at 3.05 Å
2) P-6m2, 57.7 Å³ per formula unit, energy above the lowest 2.0 kJ/mol; a = 4.062 Å, c = 4.037 Å
   Tb (0.333, 0.667, 0.500): 6 Te at 3.09 Å, 8 Tb at 4.04–4.06 Å
   Te (0.000, 0.000, 0.000): 6 Tb at 3.09 Å

* * *

# TbTe2 polymorphs (±1.9 kJ/mol)

1) I4/mmm, 82.0 Å³ per formula unit, energy above the lowest 49.5 kJ/mol; a = 3.945 Å, c = 10.540 Å
   Tb (0.000, 0.000, 0.000): 10 Te at 3.21–3.69 Å, 4 Tb at 3.95 Å
   Te (0.000, 0.000, 0.650): 1 Te at 3.16 Å, 5 Tb at 3.21–3.69 Å

2) P4/nmm, 84.8 Å³ per formula unit, energy above the lowest 0.0 kJ/mol; a = 4.386 Å, c = 8.810 Å; origin choice 2
   Tb (0.750, 0.750, 0.728): 9 Te at 3.15–3.25 Å, 4 Tb at 4.39 Å
   Te (0.750, 0.250, 0.000): 4 Te at 3.10 Å, 4 Tb at 3.25 Å
   Te (0.750, 0.750, 0.370): 5 Tb at 3.15–3.22 Å